# Average K voltages between lowest structures, 0 K (computed, machine-learned potential, ±0.16 V)

composition without K  step                 K per unit of it  voltage against K metal (V)
Zr6CI14                Zr6CI14 to KZr6CI14  0 to 1            2.11
BaFeO3                 BaFeO3 to KBaFeO3    0 to 1            2.09